Crystal structures (computed, ±0.05 eV per atom)

### Na2CaBi2Nb4O15
Space group Cmc2_1 (No. 36), 96 atoms in the conventional cell
Cell: a = 40.435 Å, b = 5.434 Å, c = 5.497 Å
Na ×8 at 0.1031 0.2471 0.5232
Ca ×4 at 0.5000 0.2555 0.0217
Nb ×8 at 0.0503 0.7453 0.5530
Nb ×8 at 0.1488 0.7483 0.5319
Bi ×8 at 0.2189 0.2758 0.4711
O ×8 at 0.0382 0.0425 0.7890
O ×8 at 0.0948 0.8179 0.5666
O ×8 at 0.2499 0.4857 0.7521
O ×4 at 0.0000 0.3291 0.0994
O ×8 at 0.1370 0.4753 0.7849
O ×8 at 0.1938 0.6826 0.5558
O ×8 at 0.1498 0.9654 0.8389
O ×8 at 0.0531 0.5589 0.8853
Volume 301.9 Å³ per formula unit, formation energy -61.47 eV per formula unit

### Li2LuSiO5
Space group P-1 (No. 2), 18 atoms in the conventional cell
Cell: a = 5.203 Å, b = 5.479 Å, c = 8.560 Å, α = 72.26 °, β = 73.41 °, γ = 77.70 °
Li ×2 at 0.1990 0.3358 0.5159
Li ×2 at 0.8512 0.7697 0.0326
Lu ×2 at 0.6309 0.0299 0.7340
Si ×2 at 0.2252 0.6506 0.6743
O ×2 at 0.5012 0.7670 0.6452
O ×2 at 0.2727 0.3340 0.7306
O ×2 at 0.1425 0.7215 0.4920
O ×2 at 0.9815 0.7654 0.8093
O ×2 at 0.4097 0.8990 0.0098
Volume 110.3 Å³ per formula unit, formation energy -26.45 eV per formula unit

### K3VC5N5O
Space group Pna2_1 (No. 33), 60 atoms in the conventional cell
Cell: a = 13.218 Å, b = 8.461 Å, c = 9.592 Å
K ×4 at 0.4771 0.1232 0.7217
K ×4 at 0.2522 0.8766 0.0037
K ×4 at 0.9882 0.8731 0.7390
V ×4 at 0.2769 0.3742 0.9201
C ×4 at 0.8705 0.3017 0.0085
C ×4 at 0.6626 0.2997 0.8985
C ×4 at 0.6645 0.9495 0.8980
C ×4 at 0.6313 0.4506 0.5131
C ×4 at 0.7921 0.6289 0.6371
N ×4 at 0.6642 0.1311 0.2430
N ×4 at 0.0819 0.1488 0.5627
N ×4 at 0.9210 0.4023 0.0541
N ×4 at 0.3952 0.1518 0.3917
N ×4 at 0.1004 0.1024 0.8948
O ×4 at 0.3280 0.3747 0.7651
Volume 268.2 Å³ per formula unit, formation energy -7.10 eV per formula unit

### LiNi5P3O13
Space group P-1 (No. 2), 44 atoms in the conventional cell
Cell: a = 5.903 Å, b = 8.304 Å, c = 9.662 Å, α = 83.43 °, β = 84.70 °, γ = 89.86 °
Li ×2 at 0.7736 0.5845 0.4650
Ni ×2 at 0.9780 0.8878 0.7784
Ni ×2 at 0.7254 0.1515 0.9261
Ni ×2 at 0.7155 0.2065 0.6195
Ni ×2 at 0.7773 0.4104 0.1060
Ni ×2 at 0.4736 0.8859 0.7666
P ×2 at 0.7349 0.5296 0.7725
P ×2 at 0.7595 0.8878 0.4823
P ×2 at 0.7545 0.8174 0.1053
O ×2 at 0.9489 0.6366 0.7684
O ×2 at 0.9681 0.7809 0.4662
O ×2 at 0.9654 0.8827 0.1645
O ×2 at 0.7217 0.8970 0.9532
O ×2 at 0.7205 0.4000 0.8999
O ×2 at 0.7443 0.9540 0.6319
O ×2 at 0.7445 0.4437 0.6378
O ×2 at 0.7592 0.0397 0.3774
O ×2 at 0.7867 0.1799 0.1077
O ×2 at 0.7713 0.6389 0.1111
O ×2 at 0.5244 0.6395 0.7790
O ×2 at 0.5605 0.7719 0.4783
O ×2 at 0.4660 0.1302 0.8049
Volume 234.3 Å³ per formula unit, formation energy -43.27 eV per formula unit

### CsSr2I5
Space group P2_1/c (No. 14), 32 atoms in the conventional cell
Cell: a = 10.162 Å, b = 9.039 Å, c = 14.208 Å, β = 90.40 °
Cs ×4 at 0.0076 0.9396 0.8326
Sr ×4 at 0.5013 0.9679 0.8204
Sr ×4 at 0.7464 0.9269 0.5066
I ×4 at 0.0389 0.8205 0.5747
I ×4 at 0.7145 0.1583 0.6858
I ×4 at 0.7239 0.6850 0.7821
I ×4 at 0.7105 0.5444 0.5024
I ×4 at 0.5426 0.3359 0.9033
Volume 326.2 Å³ per formula unit, formation energy -15.58 eV per formula unit

### BaGaSi
Space group P-6m2 (No. 187), 3 atoms in the conventional cell
Cell: a = 4.231 Å, c = 5.072 Å
Ba ×1 at 0.3333 0.6667 0.5000
Ga ×1 at 0.6667 0.3333 0.0000
Si ×1 at 0.0000 0.0000 0.0000
Volume 78.6 Å³ per formula unit, formation energy -1.57 eV per formula unit